Ti3N4 polymorphs (computed, ±1.1 kcal/mol)

a) I4/mmm, 71.2 Å³ per formula unit, energy above the lowest 9.2 kcal/mol; a = 4.132 Å, c = 8.338 Å
   Ti (0.000, 0.500, 0.750): 6 N at 2.07–2.08 Å
   Ti (0.500, 0.500, 0.000): 6 N at 2.00–2.07 Å
   N (0.000, 0.500, 0.500): 4 Ti at 2.07–2.08 Å
   N (0.500, 0.500, 0.760): 5 Ti at 2.00–2.07 Å
b) P31c, 97.4 Å³ per formula unit, energy above the lowest 20.9 kcal/mol; a = 8.454 Å, c = 6.297 Å
   Ti (0.915, 0.418, 0.191): 4 N at 1.89–1.93 Å
   Ti (0.746, 0.921, 0.978): 4 N at 1.89–1.94 Å
   N (0.000, 0.000, 0.969): 3 Ti at 1.90 Å
   N (0.667, 0.333, 0.125): 3 Ti at 1.89 Å
   N (0.337, 0.956, 0.961): 3 Ti at 1.89–1.93 Å
   N (0.681, 0.011, 0.227): 3 Ti at 1.90–1.94 Å
c) Pnma, 69.0 Å³ per formula unit, energy above the lowest 0.0 kcal/mol; a = 9.261 Å, b = 2.992 Å, c = 9.959 Å
   Ti (0.431, 0.250, 0.125): 6 N at 1.94–2.22 Å
   Ti (0.390, 0.250, 0.591): 7 N at 1.95–2.54 Å, 1 Ti at 2.82 Å
   Ti (0.277, 0.250, 0.854): 6 N at 1.96–2.14 Å, 1 Ti at 2.82 Å
   N (0.239, 0.250, 0.213): 5 Ti at 1.99–2.26 Å
   N (0.141, 0.250, 0.484): 6 Ti at 2.11–2.54 Å
   N (0.992, 0.250, 0.726): 4 Ti at 1.94–2.14 Å
   N (0.604, 0.250, 0.534): 4 Ti at 1.95–2.06 Å

---

Ti3O4 polymorphs (±7 meV/atom)

a) Amm2, 71.2 Å³ per formula unit, energy above the lowest 30 meV/atom; a = 2.984 Å, b = 5.834 Å, c = 8.179 Å
   Ti (0.000, 0.500, 0.510): 6 O at 2.02–2.10 Å, 4 Ti at 2.78 Å
   Ti (0.500, 0.264, 0.742): 6 O at 2.04–2.15 Å, 3 Ti at 2.75–2.78 Å
   O (0.500, 0.233, 0.993): 4 Ti at 2.02–2.06 Å
   O (0.000, 0.500, 0.766): 5 Ti at 2.04–2.09 Å
   O (0.000, 0.500, 0.253): 5 Ti at 2.10–2.15 Å
b) I4/mmm, 69.1 Å³ per formula unit, energy above the lowest 0 meV/atom; a = 4.115 Å, c = 8.156 Å
   Ti (0.000, 0.500, 0.750): 6 O at 2.04–2.06 Å, 4 Ti at 2.90 Å
   Ti (0.500, 0.500, 0.000): 6 O at 2.06–2.08 Å, 8 Ti at 2.90 Å
   O (0.500, 0.000, 0.000): 4 Ti at 2.04–2.06 Å
   O (0.500, 0.500, 0.745): 5 Ti at 2.06–2.08 Å

---

Ti3O7 polymorphs (±1.5 kcal/mol)

a) P-1, 131.5 Å³ per formula unit, energy above the lowest 28.0 kcal/mol
   Ti: 6 O at 1.76–2.30 Å
   O: 1 to 4 Ti at 1.76–2.30 Å, 0 to 1 O at 1.42 Å

b) P-1, 224.5 Å³ per formula unit, energy above the lowest 60.3 kcal/mol
   Ti: 6 O at 1.81–2.17 Å
   O: 0 to 4 Ti at 1.81–2.17 Å

c) C2/m, 168.7 Å³ per formula unit, energy above the lowest 0.0 kcal/mol
   Ti: 6 O at 1.81–2.17 Å
   O: 0 to 4 Ti at 1.81–2.17 Å, 0 to 1 O at 1.21 Å

---

Ti3Sb polymorphs (±3 kJ/mol)

A) I4/mcm, 72.5 Å³ per formula unit, relative energy 19.2 kJ/mol; a = 10.511 Å, c = 5.250 Å
   Ti (0.718, 0.577, 0.000): 11 Ti at 2.76–3.44 Å, 4 Sb at 2.80–3.04 Å
   Ti (0.000, 0.000, 0.250): 10 Ti at 2.63–2.76 Å
   Ti (0.000, 0.500, 0.750): 10 Ti at 2.63–3.34 Å, 4 Sb at 2.75 Å
   Sb (0.162, 0.338, 0.500): 10 Ti at 2.75–3.04 Å
B) Pm-3n, 70.2 Å³ per formula unit, relative energy 0.0 kJ/mol; a = 5.198 Å
   Ti (0.500, 0.250, 0.000): 10 Ti at 2.60–3.18 Å, 4 Sb at 2.91 Å
   Sb (0.500, 0.500, 0.500): 12 Ti at 2.91 Å